## Relaxed crystal structures (calculated, machine-learned potential, ±0.05 eV per atom)

### Mg3Si4
Space group P1 (No. 1), 14 atoms in the conventional cell
Cell: a = 5.130 Å, b = 7.449 Å, c = 7.695 Å, α = 110.85 °, β = 91.41 °, γ = 90.46 °
Mg ×1 at 0.2666 0.2880 0.5602; neighbours 4 Si at 2.70–2.86 Å, 6 Mg at 3.19–3.47 Å
Mg ×1 at 0.7578 0.1711 0.2718; neighbours 6 Si at 2.71–3.09 Å, 6 Mg at 3.29–3.39 Å
Mg ×1 at 0.5025 0.4046 0.9745; neighbours 4 Si at 2.68–2.75 Å, 1 Mg at 3.19 Å
Mg ×1 at 0.2406 0.8658 0.2104; neighbours 7 Si at 2.74–2.99 Å, 3 Mg at 3.30–3.39 Å
Mg ×1 at 0.7465 0.5949 0.6100; neighbours 7 Si at 2.70–3.00 Å, 4 Mg at 3.27–3.47 Å
Mg ×1 at 0.0024 0.0395 0.8514; neighbours 6 Si at 2.68–3.14 Å, 2 Mg at 3.31–3.40 Å
Si ×1 at 0.0768 0.5351 0.3187; neighbours 3 Si at 2.33–2.35 Å, 3 Mg at 2.75–3.06 Å
Si ×1 at 0.7593 0.7100 0.2236; neighbours 3 Si at 2.32–2.36 Å, 3 Mg at 2.70–2.93 Å
Si ×1 at 0.7762 0.2380 0.6582; neighbours 1 Si at 2.34 Å, 6 Mg at 2.69–2.83 Å
Si ×1 at 0.2831 0.6652 0.8374; neighbours 2 Si at 2.36–2.42 Å, 5 Mg at 2.74–3.12 Å
Si ×1 at 0.2621 0.2318 0.1793; neighbours 1 Si at 2.35 Å, 6 Mg at 2.68–2.82 Å
Si ×1 at 0.2665 0.7689 0.5813; neighbours 3 Si at 2.33–2.36 Å, 3 Mg at 2.72–3.00 Å
Si ×1 at 0.6172 0.9240 0.5049; neighbours 3 Si at 2.32–2.34 Å, 4 Mg at 2.85–3.14 Å
Si ×1 at 0.6958 0.8167 0.9716; neighbours 2 Si at 2.36–2.42 Å, 4 Mg at 2.68–2.95 Å
Volume 137.3 Å³ per formula unit, formation energy 0.77 eV per formula unit

### MgGe4N4
Space group Pnna (No. 52), 36 atoms in the conventional cell
Cell: a = 5.799 Å, b = 11.277 Å, c = 6.998 Å
Mg ×4 at 0.3258 0.7500 0.2500; neighbours 4 N at 2.11–2.18 Å
Ge ×8 at 0.8239 0.8500 0.1668; neighbours 2 N at 1.93–1.97 Å, 2 Ge at 2.43–2.54 Å
Ge ×4 at 0.2500 0.0000 0.5908; neighbours 4 N at 2.02–2.18 Å, 3 Ge at 2.43–2.72 Å
Ge ×4 at 0.2500 0.0000 0.2027; neighbours 4 N at 1.86–1.92 Å, 1 Ge at 2.72 Å
N ×8 at 0.1353 0.8679 0.0592; neighbours 3 Ge at 1.92–1.97 Å, 1 Mg at 2.18 Å
N ×8 at 0.4174 0.5877 0.1192; neighbours 3 Ge at 1.86–2.18 Å, 1 Mg at 2.11 Å
Volume 114.4 Å³ per formula unit, formation energy 0.58 eV per formula unit

### IBr
Space group Cmcm (No. 63), 8 atoms in the conventional cell
Cell: a = 6.742 Å, b = 4.962 Å, c = 8.507 Å
I ×4 at 0.5000 0.5000 0.0000; neighbours 2 Br at 2.71 Å
Br ×4 at 0.5000 0.8376 0.7500; neighbours 2 I at 2.71 Å
Volume 71.1 Å³ per formula unit, formation energy −0.12 eV per formula unit

### ZnCr4O6
Space group P2_1/m (No. 11), 22 atoms in the conventional cell
Cell: a = 3.001 Å, b = 14.875 Å, c = 5.114 Å, β = 92.56 °
Zn ×2 at 0.9685 0.2500 0.3757; neighbours 4 O at 2.00 Å
Cr ×4 at 0.9376 0.9583 0.7323; neighbours 5 O at 1.97–2.21 Å
Cr ×4 at 0.4875 0.3645 0.8375; neighbours 6 O at 1.97–2.18 Å
O ×2 at 0.5000 0.5000 0.0000; neighbours 6 Cr at 2.04–2.21 Å
O ×4 at 0.0091 0.1590 0.0885; neighbours 3 Cr at 1.97–2.01 Å, 1 Zn at 2.00 Å
O ×4 at 0.9653 0.0890 0.6212; neighbours 4 Cr at 1.97–2.03 Å
O ×2 at 0.4853 0.2500 0.6379; neighbours 2 Cr at 1.99 Å, 2 Zn at 2.00 Å
Volume 114.0 Å³ per formula unit, formation energy −21.86 eV per formula unit

### CaZnSe2
Space group P-4m2 (No. 115), 4 atoms in the conventional cell
Cell: a = 4.228 Å, c = 6.313 Å
Ca ×1 at 0.0000 0.0000 0.0000; neighbours 4 Se at 2.79 Å
Zn ×1 at 0.5000 0.5000 0.5000; neighbours 4 Se at 2.50 Å
Se ×2 at 0.0000 0.5000 0.7105; neighbours 2 Zn at 2.50 Å, 2 Ca at 2.79 Å
Volume 112.8 Å³ per formula unit, formation energy −5.44 eV per formula unit

### Dy3Lu
Space group I4/mmm (No. 139), 8 atoms in the conventional cell
Cell: a = 4.938 Å, c = 9.873 Å
Dy ×4 at 0.0000 0.5000 0.2500; neighbours 8 Dy at 3.49 Å, 4 Lu at 3.49 Å
Dy ×2 at 0.5000 0.5000 0.0000; neighbours 8 Dy at 3.49 Å, 4 Lu at 3.49 Å
Lu ×2 at 0.0000 0.0000 0.0000; neighbours 12 Dy at 3.49 Å
Volume 120.4 Å³ per formula unit, formation energy 0.15 eV per formula unit